Mixtures of solids and their lowest-energy products at 0 K (calculated, from a machine-learned potential)

2 Tm2O3 + 4 CrO3 = O2 + 4 TmCrO4   -50 ± 12 kcal/mol
TcF4 + MgF2: no products of lower energy found
3 MoCl4 + 4 Pm = 3 Mo + 4 PmCl3   -596 ± 9 kcal/mol
2 NdCl3 + 3 Sr = 2 Nd + 3 SrCl2   -104 ± 5 kcal/mol
HoCl3 + Rh: no products of lower energy found
TbI3 + Ta: no products of lower energy found